## Crystal structures (computed, ±0.05 eV per atom)

### K7Th6F31
Space group R3 (No. 146), 132 atoms in the conventional cell
Cell: a = 15.203 Å, c = 10.456 Å
K ×9 at 0.2248 0.3115 0.4991; neighbours 10 F at 2.63–3.23 Å
K ×9 at 0.9187 0.2280 0.5115; neighbours 10 F at 2.61–3.38 Å
K ×3 at 0.0000 0.0000 0.4984; neighbours 12 F at 2.69–3.39 Å
Th ×9 at 0.1954 0.1411 0.1834; neighbours 8 F at 2.22–2.36 Å
Th ×9 at 0.0490 0.1803 0.8235; neighbours 9 F at 2.24–2.64 Å
F ×9 at 0.1787 0.4606 0.6717; neighbours 2 Th at 2.34–2.36 Å, 2 K at 3.23–3.33 Å
F ×9 at 0.0942 0.3737 0.4309; neighbours 1 Th at 2.24 Å, 3 K at 2.61–2.69 Å
F ×9 at 0.4620 0.2874 0.3325; neighbours 2 Th at 2.34–2.38 Å, 2 K at 3.23–3.38 Å
F ×9 at 0.9040 0.2207 0.2459; neighbours 2 Th at 2.36–2.44 Å, 2 K at 2.78 Å
F ×9 at 0.3692 0.2734 0.5779; neighbours 1 Th at 2.22 Å, 3 K at 2.67–2.68 Å
F ×9 at 0.2190 0.3088 0.7623; neighbours 2 Th at 2.35–2.42 Å, 2 K at 2.75–2.77 Å
F ×9 at 0.0338 0.1206 0.2151; neighbours 2 Th at 2.34 Å, 2 K at 3.22–3.39 Å
F ×9 at 0.1820 0.1279 0.3954; neighbours 1 Th at 2.23 Å, 3 K at 2.66–2.75 Å
F ×9 at 0.0530 0.1810 0.6095; neighbours 1 Th at 2.24 Å, 3 K at 2.63–2.71 Å
F ×9 at 0.1437 0.1037 0.7593; neighbours 2 Th at 2.33–2.35 Å, 2 K at 2.94–3.36 Å
F ×3 at 0.0000 0.0000 0.9175; neighbours 3 Th at 2.64 Å
Volume 697.6 Å³ per formula unit, formation energy −177.68 eV per formula unit

---

### H7B6O6
Space group P2_1/c (No. 14), 76 atoms in the conventional cell
Cell: a = 8.148 Å, b = 8.232 Å, c = 11.592 Å, β = 134.62 °
B ×4 at 0.7820 0.4965 0.1108; neighbours 1 O at 1.46 Å, 5 B at 1.77–1.79 Å
B ×4 at 0.6691 0.6295 0.1604; neighbours 1 O at 1.43 Å, 5 B at 1.77–1.80 Å
B ×4 at 0.4272 0.5301 0.1044; neighbours 1 O at 1.42 Å, 5 B at 1.78–1.80 Å
B ×4 at 0.3919 0.3359 0.0181; neighbours 1 O at 1.43 Å, 5 B at 1.78–1.80 Å
B ×4 at 0.6144 0.3143 0.0229; neighbours 1 O at 1.44 Å, 5 B at 1.78–1.81 Å
B ×4 at 0.6752 0.4136 0.1887; neighbours 1 O at 1.44 Å, 5 B at 1.77–1.81 Å
H ×4 at 0.1017 0.3917 0.2106; neighbours 1 O at 1.04 Å
H ×4 at 0.1360 0.5635 0.3097; neighbours 1 O at 1.03 Å
H ×4 at 0.7695 0.7530 0.3514; neighbours 1 O at 0.98 Å
H ×4 at 0.2725 0.6399 0.1622; neighbours 1 O at 0.97 Å
H ×4 at 0.3990 0.1235 0.1064; neighbours 1 O at 0.98 Å
H ×4 at 0.7529 0.1498 0.9814; neighbours 1 O at 0.97 Å
H ×4 at 0.9778 0.3388 0.4066; neighbours 1 O at 0.97 Å
O ×4 at 0.0270 0.4988 0.2029; neighbours 2 H at 1.03 Å, 1 B at 1.46 Å
O ×4 at 0.8160 0.7395 0.2940; neighbours 1 H at 0.98 Å, 1 B at 1.43 Å
O ×4 at 0.3686 0.5454 0.1941; neighbours 1 H at 0.97 Å, 1 B at 1.42 Å
O ×4 at 0.2850 0.2052 0.0271; neighbours 1 H at 0.98 Å, 1 B at 1.43 Å
O ×4 at 0.7075 0.1580 0.0397; neighbours 1 H at 0.97 Å, 1 B at 1.44 Å
O ×4 at 0.8152 0.3440 0.3472; neighbours 1 H at 0.97 Å, 1 B at 1.44 Å
Volume 138.3 Å³ per formula unit, formation energy −22.06 eV per formula unit

---

### SrMg6MnO8
Space group P4/mmm (No. 123), 16 atoms in the conventional cell
Cell: a = 4.434 Å, c = 8.676 Å
Sr ×1 at 0.5000 0.5000 0.0000; neighbours 6 O at 2.22–2.37 Å
Mg ×1 at 0.0000 0.0000 0.5000; neighbours 6 O at 2.09–2.22 Å
Mg ×1 at 0.5000 0.5000 0.5000; neighbours 6 O at 1.97–2.22 Å
Mg ×4 at 0.5000 0.0000 0.7363; neighbours 6 O at 2.05–2.29 Å
Mn ×1 at 0.0000 0.0000 0.0000; neighbours 6 O at 2.22–2.25 Å
O ×2 at 0.0000 0.0000 0.7410; neighbours 5 Mg at 2.09–2.22 Å, 1 Mn at 2.25 Å
O ×2 at 0.5000 0.5000 0.7266; neighbours 5 Mg at 1.97–2.22 Å, 1 Sr at 2.37 Å
O ×2 at 0.5000 0.0000 0.0000; neighbours 2 Sr at 2.22 Å, 2 Mn at 2.22 Å, 2 Mg at 2.29 Å
O ×2 at 0.5000 0.0000 0.5000; neighbours 6 Mg at 2.05–2.22 Å
Volume 170.6 Å³ per formula unit, formation energy −44.70 eV per formula unit
Same arrangement of atoms: Mg6CdTiO8, SrMg6CrO8, Mg6ZnCrO8, Mg6CuSnO8

---

### CoB10C13H23
Space group P2_1/c (No. 14), 188 atoms in the conventional cell
Cell: a = 10.074 Å, b = 10.046 Å, c = 16.514 Å, β = 102.56 °
Co ×4 at 0.2727 0.1631 0.0893; neighbours 6 C at 2.04–2.14 Å, 1 B at 2.18 Å
B ×4 at 0.3381 0.2081 0.2221; neighbours 1 H at 1.19 Å, 1 C at 1.54 Å, 3 B at 1.78–1.99 Å
B ×4 at 0.0991 0.0975 0.1403; neighbours 1 H at 1.19 Å, 1 C at 1.54 Å, 3 B at 1.79–2.02 Å
B ×4 at 0.1514 0.2085 0.2441; neighbours 1 H at 1.19 Å, 1 C at 1.75 Å, 5 B at 1.78–2.02 Å
B ×4 at 0.3239 0.3468 0.1520; neighbours 1 H at 1.19 Å, 1 C at 1.68 Å, 3 B at 1.75–1.80 Å
B ×4 at 0.0608 0.2276 0.0632; neighbours 1 H at 1.19 Å, 4 B at 1.74–1.81 Å, 1 Co at 2.18 Å
B ×4 at 0.0003 0.2394 0.1555; neighbours 1 H at 1.19 Å, 5 B at 1.73–1.89 Å
B ×4 at 0.2610 0.3601 0.2424; neighbours 1 H at 1.19 Å, 1 C at 1.67 Å, 4 B at 1.74–1.89 Å
B ×4 at 0.1833 0.3535 0.0662; neighbours 1 H at 1.19 Å, 1 C at 1.72 Å, 3 B at 1.76 Å
B ×4 at 0.0848 0.3690 0.2137; neighbours 1 H at 1.18 Å, 1 C at 1.72 Å, 4 B at 1.73–1.78 Å
B ×4 at 0.0344 0.3821 0.1040; neighbours 1 H at 1.18 Å, 1 C at 1.70 Å, 4 B at 1.74–1.78 Å
H ×4 at 0.4462 0.1872 0.2668; neighbours 1 B at 1.19 Å
H ×4 at 0.0378 0.9959 0.1252; neighbours 1 B at 1.19 Å
H ×4 at 0.1327 0.1688 0.3087; neighbours 1 B at 1.19 Å
H ×4 at 0.4253 0.4043 0.1479; neighbours 1 B at 1.19 Å
H ×4 at 0.9884 0.1925 0.9998; neighbours 1 B at 1.19 Å
H ×4 at 0.8883 0.2106 0.1610; neighbours 1 B at 1.19 Å
H ×4 at 0.3182 0.4233 0.3002; neighbours 1 B at 1.19 Å
H ×4 at 0.1998 0.4161 0.0083; neighbours 1 B at 1.19 Å
H ×4 at 0.2498 0.8751 0.1942; neighbours 1 C at 1.09 Å
H ×4 at 0.3896 0.9488 0.2647; neighbours 1 C at 1.09 Å
H ×4 at 0.2268 0.9407 0.2884; neighbours 1 C at 1.09 Å
H ×4 at 0.0334 0.4361 0.2571; neighbours 1 B at 1.18 Å
H ×4 at 0.9532 0.4624 0.0731; neighbours 1 B at 1.18 Å
H ×4 at 0.4405 0.9405 0.1320; neighbours 1 C at 1.08 Å
H ×4 at 0.1996 0.9133 0.0232; neighbours 1 C at 1.08 Å
H ×4 at 0.1672 0.1216 0.9196; neighbours 1 C at 1.08 Å
H ×4 at 0.3495 0.3418 0.8975; neighbours 1 C at 1.08 Å
H ×4 at 0.5784 0.4340 0.9538; neighbours 1 C at 1.08 Å
H ×4 at 0.7295 0.3367 0.0769; neighbours 1 C at 1.08 Å
H ×4 at 0.6607 0.1400 0.1473; neighbours 1 C at 1.08 Å
H ×4 at 0.3097 0.6202 0.1763; neighbours 1 C at 1.09 Å
H ×4 at 0.1643 0.6307 0.0934; neighbours 1 C at 1.09 Å
H ×4 at 0.1450 0.6364 0.1971; neighbours 1 C at 1.09 Å
C ×4 at 0.2401 0.0897 0.1988; neighbours 1 C at 1.51 Å, 3 B at 1.54–1.75 Å, 1 Co at 2.04 Å
C ×4 at 0.2808 0.9559 0.2385; neighbours 3 H at 1.09 Å, 1 C at 1.51 Å
C ×4 at 0.1881 0.4412 0.1559; neighbours 1 C at 1.52 Å, 5 B at 1.67–1.72 Å
C ×4 at 0.4650 0.1239 0.0598; neighbours 3 C at 1.42–1.44 Å, 1 Co at 2.13 Å
C ×4 at 0.3995 0.0067 0.0813; neighbours 1 H at 1.08 Å, 2 C at 1.43 Å, 1 Co at 2.05 Å
C ×4 at 0.2727 0.9918 0.0235; neighbours 1 H at 1.08 Å, 2 C at 1.42 Å, 1 Co at 2.04 Å
C ×4 at 0.2547 0.1027 0.9689; neighbours 1 H at 1.08 Å, 2 C at 1.42–1.44 Å, 1 Co at 2.05 Å
C ×4 at 0.3754 0.1828 0.9890; neighbours 3 C at 1.42–1.44 Å, 1 Co at 2.14 Å
C ×4 at 0.4161 0.2984 0.9512; neighbours 1 H at 1.08 Å, 2 C at 1.37–1.42 Å
C ×4 at 0.5427 0.3487 0.9829; neighbours 1 H at 1.08 Å, 2 C at 1.37–1.43 Å
C ×4 at 0.6304 0.2925 0.0545; neighbours 1 H at 1.08 Å, 2 C at 1.37–1.43 Å
C ×4 at 0.5933 0.1835 0.0938; neighbours 1 H at 1.08 Å, 2 C at 1.37–1.42 Å
C ×4 at 0.2032 0.5916 0.1557; neighbours 3 H at 1.09 Å, 1 C at 1.52 Å
Volume 407.8 Å³ per formula unit, formation energy −2.96 eV per formula unit

---

### Ba2SmMoO6
Space group Fm-3m (No. 225), 40 atoms in the conventional cell
Cell: a = 8.449 Å
Ba ×8 at 0.2500 0.2500 0.2500; neighbours 12 O at 2.99 Å
Sm ×4 at 0.5000 0.0000 0.0000; neighbours 6 O at 2.26 Å
Mo ×4 at 0.5000 0.5000 0.0000; neighbours 6 O at 1.96 Å
O ×24 at 0.0000 0.0000 0.2321; neighbours 1 Mo at 1.96 Å, 1 Sm at 2.26 Å, 4 Ba at 2.99 Å
Volume 150.8 Å³ per formula unit, formation energy −30.24 eV per formula unit
Same arrangement of atoms: K2NaDyCl6, Sr2GdNbO6, Rb2LiPrBr6, Cs2NaYI6

---

### Li9Mn21O40
Space group P1 (No. 1), 70 atoms in the conventional cell
Cell: a = 5.906 Å, b = 5.915 Å, c = 20.507 Å, α = 97.68 °, β = 97.37 °, γ = 94.05 °
Li: neighbours 4 O at 1.91–2.03 Å
Mn: neighbours 4 to 6 O at 1.87–2.20 Å, 0 to 1 Mn at 2.81 Å
O: neighbours 3 to 4 Mn at 1.87–2.20 Å, 0 to 1 Li at 1.91–2.03 Å
Volume 701.3 Å³ per formula unit, formation energy −146.14 eV per formula unit

---

### CrN2
Space group P1 (No. 1), 48 atoms in the conventional cell
Cell: a = 5.302 Å, b = 11.064 Å, c = 12.463 Å, α = 72.53 °, β = 88.93 °, γ = 80.33 °
Cr ×1 at 0.0303 0.3507 0.5812; neighbours 5 N at 1.64–2.50 Å
Cr ×1 at 0.1655 0.5337 0.4096; neighbours 5 N at 1.75–2.29 Å, 1 Cr at 2.53 Å
Cr ×1 at 0.8990 0.7142 0.4673; neighbours 4 N at 1.72–2.00 Å, 1 Cr at 2.53 Å
Cr ×1 at 0.5605 0.5593 0.5293; neighbours 5 N at 1.83–2.07 Å
Cr ×1 at 0.4071 0.2413 0.0108; neighbours 5 N at 1.89–2.10 Å, 1 Cr at 2.59 Å
Cr ×1 at 0.7032 0.6621 0.9710; neighbours 4 N at 1.74–1.80 Å
Cr ×1 at 0.6535 0.9651 0.9607; neighbours 5 N at 1.72–2.07 Å
Cr ×1 at 0.5952 0.3931 0.0988; neighbours 4 N at 1.74–1.88 Å, 1 Cr at 2.59 Å
Cr ×1 at 0.6538 0.9618 0.2115; neighbours 5 N at 1.81–2.29 Å
Cr ×1 at 0.1653 0.5888 0.8996; neighbours 5 N at 1.85–2.08 Å
Cr ×1 at 0.9562 0.3339 0.8916; neighbours 4 N at 1.70–1.92 Å
Cr ×1 at 0.2614 0.7095 0.0626; neighbours 5 N at 1.94–2.05 Å
Cr ×1 at 0.1364 0.1026 0.8310; neighbours 4 N at 1.61–1.86 Å
Cr ×1 at 0.0851 0.4346 0.1631; neighbours 4 N at 1.74–1.94 Å
Cr ×1 at 0.1711 0.7831 0.2884; neighbours 5 N at 1.64–2.02 Å
Cr ×1 at 0.6491 0.6264 0.7321; neighbours 5 N at 1.63–2.59 Å
N ×1 at 0.7951 0.4346 0.6544; neighbours 1 N at 1.26 Å, 3 Cr at 1.82–2.59 Å
N ×1 at 0.2134 0.5164 0.2624; neighbours 1 N at 1.29 Å, 2 Cr at 1.91–1.93 Å
N ×1 at 0.1542 0.1806 0.9375; neighbours 3 Cr at 1.77–1.95 Å
N ×1 at 0.0007 0.6001 0.0489; neighbours 4 Cr at 1.79–2.07 Å
N ×1 at 0.2416 0.6355 0.2254; neighbours 1 N at 1.29 Å, 3 Cr at 1.96–2.29 Å
N ×1 at 0.7793 0.4408 0.7536; neighbours 1 N at 1.26 Å, 2 Cr at 1.92–1.99 Å
N ×1 at 0.7025 0.3266 0.9890; neighbours 3 Cr at 1.78–1.93 Å
N ×1 at 0.5441 0.7978 0.0028; neighbours 3 Cr at 1.74–1.95 Å
N ×1 at 0.9674 0.8566 0.0609; neighbours 1 N at 1.22 Å, 2 Cr at 2.05–2.07 Å
N ×1 at 0.1791 0.4151 0.9190; neighbours 3 Cr at 1.70–2.10 Å
N ×1 at 0.3207 0.4284 0.5333; neighbours 3 Cr at 1.75–2.07 Å
N ×1 at 0.8235 0.2713 0.4939; neighbours 1 N at 1.10 Å, 1 Cr at 2.03 Å
N ×1 at 0.8326 0.5542 0.4372; neighbours 4 Cr at 1.78–2.50 Å
N ×1 at 0.2527 0.6733 0.4466; neighbours 4 Cr at 1.87–1.99 Å
N ×1 at 0.1134 0.2209 0.6876; neighbours 2 Cr at 1.64–1.86 Å
N ×1 at 0.7202 0.2215 0.4494; neighbours 1 N at 1.10 Å
N ×1 at 0.8468 0.8514 0.3539; neighbours 3 Cr at 1.72–2.02 Å
N ×1 at 0.6863 0.6951 0.5812; neighbours 3 Cr at 1.78–2.01 Å
N ×1 at 0.5812 0.0660 0.0600; neighbours 3 Cr at 1.90–1.92 Å
N ×1 at 0.4651 0.5630 0.0139; neighbours 4 Cr at 1.78–2.08 Å
N ×1 at 0.4251 0.0772 0.3171; neighbours 1 N at 1.10 Å, 1 Cr at 2.29 Å
N ×1 at 0.1323 0.9250 0.6158; neighbours 1 N at 1.10 Å
N ×1 at 0.9241 0.9458 0.6244; neighbours 1 N at 1.10 Å
N ×1 at 0.2961 0.1062 0.3782; neighbours 1 N at 1.10 Å
N ×1 at 0.8674 0.0277 0.8634; neighbours 2 Cr at 1.72–1.75 Å
N ×1 at 0.3285 0.3069 0.1336; neighbours 3 Cr at 1.81–1.89 Å
N ×1 at 0.8096 0.3718 0.2098; neighbours 2 Cr at 1.74 Å
N ×1 at 0.3930 0.9984 0.8423; neighbours 2 Cr at 1.61–1.95 Å
N ×1 at 0.4030 0.8650 0.2432; neighbours 2 Cr at 1.64–1.81 Å
N ×1 at 0.3496 0.6297 0.7639; neighbours 2 Cr at 1.63–1.91 Å
N ×1 at 0.8245 0.6721 0.8331; neighbours 3 Cr at 1.80–1.96 Å
N ×1 at 0.9341 0.8647 0.1559; neighbours 1 N at 1.22 Å, 2 Cr at 1.93–1.98 Å
Volume 42.9 Å³ per formula unit, formation energy 0.69 eV per formula unit

---

### Bi6B10O21
Space group P-1 (No. 2), 37 atoms in the conventional cell
Cell: a = 6.854 Å, b = 7.104 Å, c = 10.645 Å, α = 76.57 °, β = 85.28 °, γ = 64.69 °
Bi ×2 at 0.2645 0.2847 0.0713; neighbours 6 O at 2.15–2.81 Å
Bi ×2 at 0.7875 0.9940 0.5630; neighbours 2 O at 2.45–2.61 Å
Bi ×2 at 0.1457 0.2564 0.6451; neighbours 3 O at 2.20–2.86 Å
B ×2 at 0.5907 0.1958 0.2680; neighbours 4 O at 1.42–1.51 Å
B ×2 at 0.8509 0.3498 0.2253; neighbours 3 O at 1.37–1.38 Å
B ×2 at 0.3739 0.4517 0.4100; neighbours 3 O at 1.36–1.39 Å
B ×2 at 0.4564 0.5827 0.1881; neighbours 4 O at 1.44–1.49 Å
B ×2 at 0.1475 0.7936 0.0352; neighbours 3 O at 1.36–1.38 Å
O ×2 at 0.0614 0.3219 0.2373; neighbours 1 B at 1.38 Å, 2 Bi at 2.15–2.61 Å
O ×1 at 0.0000 0.0000 0.0000; neighbours 2 B at 1.36 Å
O ×2 at 0.4318 0.9875 0.7469; neighbours 1 B at 1.42 Å, 2 Bi at 2.20–2.70 Å
O ×2 at 0.8149 0.1698 0.2574; neighbours 2 B at 1.37–1.47 Å, 1 Bi at 2.86 Å
O ×2 at 0.5157 0.2470 0.3983; neighbours 2 B at 1.39–1.51 Å, 1 Bi at 2.45 Å
O ×2 at 0.4607 0.3803 0.1689; neighbours 2 B at 1.46–1.49 Å, 1 Bi at 2.16 Å
O ×2 at 0.0920 0.6345 0.0204; neighbours 1 B at 1.38 Å, 2 Bi at 2.20–2.49 Å
O ×2 at 0.2517 0.4854 0.5167; neighbours 1 B at 1.36 Å, 1 Bi at 2.20 Å
O ×2 at 0.6854 0.5507 0.1896; neighbours 2 B at 1.38–1.49 Å, 1 Bi at 2.81 Å
O ×2 at 0.6576 0.2420 0.9167; neighbours 2 B at 1.37–1.44 Å
O ×2 at 0.3497 0.6206 0.3098; neighbours 2 B at 1.37–1.46 Å
Volume 455.6 Å³ per formula unit, formation energy −77.49 eV per formula unit